Relaxed crystal structure (calculated, from a machine-learned potential, ±0.7 kcal/mol per atom)

Cr2P2O9
Space group P2_12_12_1 (No. 19), 52 atoms in the conventional cell
Cell: a = 6.113 Å, b = 7.393 Å, c = 13.705 Å
Cr ×4 at 0.2379 0.1127 0.3655; neighbours 6 O at 1.83–2.01 Å
Cr ×4 at 0.0226 0.7606 0.4945; neighbours 6 O at 1.72–2.22 Å
P ×4 at 0.7441 0.1121 0.4344; neighbours 4 O at 1.49–1.58 Å
P ×4 at 0.2521 0.1431 0.1839; neighbours 4 O at 1.53–1.58 Å
O ×4 at 0.5521 0.3716 0.8829; neighbours 1 P at 1.53 Å, 1 Cr at 1.87 Å
O ×4 at 0.4607 0.1501 0.1225; neighbours 1 P at 1.53 Å, 1 Cr at 1.88 Å
O ×4 at 0.7383 0.0877 0.9745; neighbours 1 P at 1.58 Å, 2 Cr at 1.97–1.99 Å
O ×4 at 0.2339 0.8882 0.4485; neighbours 3 Cr at 1.72–2.22 Å
O ×4 at 0.2506 0.9749 0.2547; neighbours 1 P at 1.58 Å, 1 Cr at 1.83 Å
O ×4 at 0.9583 0.8800 0.8719; neighbours 1 P at 1.51 Å, 1 Cr at 1.86 Å
O ×4 at 0.0601 0.6366 0.1329; neighbours 1 P at 1.52 Å, 1 Cr at 1.83 Å
O ×4 at 0.2431 0.2566 0.4830; neighbours 1 P at 1.49 Å, 1 Cr at 1.93 Å
O ×4 at 0.7581 0.7918 0.2384; neighbours 1 P at 1.53 Å, 1 Cr at 1.94 Å
Volume 154.8 Å³ per formula unit, formation energy -649 kcal/mol

Relaxed crystal structures (±0.03 eV/atom)

### CrP2O6
Space group Pbca (No. 61), 72 atoms in the conventional cell
Cell: a = 7.122 Å, b = 9.180 Å, c = 13.431 Å
Cr ×8 at 0.9385 0.0116 0.7141; neighbours 5 O at 2.02–2.47 Å
P ×8 at 0.0625 0.2040 0.9001; neighbours 4 O at 1.48–1.59 Å
P ×8 at 0.1600 0.2221 0.1050; neighbours 4 O at 1.48–1.59 Å
O ×8 at 0.1177 0.1009 0.8186; neighbours 1 P at 1.50 Å, 2 Cr at 2.07–2.47 Å
O ×8 at 0.6986 0.1104 0.3173; neighbours 1 P at 1.49 Å, 1 Cr at 2.03 Å
O ×8 at 0.1357 0.1380 0.0020; neighbours 2 P at 1.59 Å
O ×8 at 0.1148 0.1405 0.3927; neighbours 1 P at 1.48 Å, 1 Cr at 2.04 Å
O ×8 at 0.8423 0.1833 0.9125; neighbours 2 P at 1.58 Å
O ×8 at 0.0023 0.1743 0.6184; neighbours 1 P at 1.48 Å, 1 Cr at 2.02 Å
Volume 109.8 Å³ per formula unit, formation energy −2.370 eV/atom

---

### CrP5O15
Space group P2_1/m (No. 11), 42 atoms in the conventional cell
Cell: a = 5.015 Å, b = 13.329 Å, c = 8.730 Å, β = 102.62 °
Cr ×2 at 0.0000 0.0000 0.5000; neighbours 6 O at 1.83–1.93 Å
P ×4 at 0.1634 0.9282 0.1880; neighbours 4 O at 1.44–1.63 Å
P ×4 at 0.4963 0.1396 0.5148; neighbours 4 O at 1.49–1.57 Å
P ×2 at 0.0431 0.7500 0.9953; neighbours 4 O at 1.49–1.57 Å
O ×2 at 0.6757 0.2500 0.0358; neighbours 1 P at 1.49 Å
O ×4 at 0.3403 0.9285 0.5649; neighbours 1 P at 1.49 Å, 1 Cr at 1.93 Å
O ×4 at 0.3936 0.6393 0.3033; neighbours 2 P at 1.56–1.63 Å
O ×4 at 0.1939 0.1219 0.4782; neighbours 1 P at 1.50 Å, 1 Cr at 1.92 Å
O ×4 at 0.0197 0.3399 0.9015; neighbours 2 P at 1.57–1.59 Å
O ×2 at 0.5489 0.2500 0.4649; neighbours 2 P at 1.57 Å
O ×4 at 0.7169 0.0027 0.9047; neighbours 1 P at 1.44 Å
O ×4 at 0.0194 0.4688 0.7058; neighbours 1 P at 1.54 Å, 1 Cr at 1.83 Å
O ×2 at 0.1392 0.2500 0.1664; neighbours 1 P at 1.51 Å
Volume 284.7 Å³ per formula unit, formation energy −2.111 eV/atom

---

### Cr3P4O15
Space group Pnna (No. 52), 88 atoms in the conventional cell
Cell: a = 17.362 Å, b = 6.289 Å, c = 10.535 Å
Cr ×4 at 0.9027 0.7500 0.2500; neighbours 6 O at 1.80–1.99 Å
Cr ×4 at 0.8925 0.7500 0.7500; neighbours 6 O at 1.94–2.05 Å
Cr ×4 at 0.0000 0.5000 0.0000; neighbours 6 O at 1.93–2.01 Å
P ×8 at 0.8268 0.8916 0.4968; neighbours 4 O at 1.49–1.57 Å
P ×4 at 0.9513 0.2500 0.2500; neighbours 4 O at 1.50–1.58 Å
P ×4 at 0.9413 0.2500 0.7500; neighbours 4 O at 1.49–1.60 Å
O ×8 at 0.8148 0.7766 0.6192; neighbours 1 P at 1.49 Å, 1 Cr at 1.94 Å
O ×4 at 0.7500 0.0000 0.4532; neighbours 2 P at 1.57 Å
O ×8 at 0.8402 0.7350 0.3856; neighbours 1 P at 1.55 Å, 1 Cr at 1.80 Å
O ×8 at 0.8906 0.4456 0.0005; neighbours 1 P at 1.51 Å, 1 Cr at 1.93 Å
O ×8 at 0.9023 0.0555 0.2326; neighbours 1 P at 1.50 Å, 1 Cr at 1.93 Å
O ×8 at 0.8949 0.0561 0.7767; neighbours 1 P at 1.49 Å, 1 Cr at 1.95 Å
O ×8 at 0.0115 0.2173 0.3613; neighbours 1 P at 1.58 Å, 2 Cr at 2.01–2.05 Å
O ×8 at 0.9954 0.7876 0.3582; neighbours 1 P at 1.60 Å, 2 Cr at 1.99–2.01 Å
Volume 287.6 Å³ per formula unit, formation energy −2.366 eV/atom

---

### Cr2P5O15
Space group Pc (No. 7), 44 atoms in the conventional cell
Cell: a = 5.202 Å, b = 7.974 Å, c = 13.342 Å, β = 106.56 °
Cr ×2 at 0.9281 0.7093 0.0307; neighbours 6 O at 1.96–2.46 Å
Cr ×2 at 0.0751 0.7142 0.4717; neighbours 6 O at 1.95–2.04 Å
P ×2 at 0.5058 0.4645 0.8537; neighbours 4 O at 1.47–1.58 Å
P ×2 at 0.4905 0.5081 0.1369; neighbours 4 O at 1.46–1.58 Å
P ×2 at 0.9992 0.9358 0.2595; neighbours 4 O at 1.47–1.61 Å
P ×2 at 0.3619 0.1855 0.3912; neighbours 4 O at 1.47–1.62 Å
P ×2 at 0.6499 0.1723 0.1103; neighbours 4 O at 1.48–1.61 Å
O ×2 at 0.9369 0.1324 0.8543; neighbours 1 P at 1.49 Å, 1 Cr at 1.96 Å
O ×2 at 0.2331 0.9284 0.7923; neighbours 2 P at 1.58 Å
O ×2 at 0.6333 0.6104 0.0790; neighbours 1 P at 1.46 Å, 1 Cr at 1.99 Å
O ×2 at 0.3295 0.6390 0.3977; neighbours 1 P at 1.47 Å, 1 Cr at 1.96 Å
O ×2 at 0.7989 0.5323 0.4126; neighbours 1 P at 1.50 Å, 2 Cr at 2.04–2.46 Å
O ×2 at 0.4922 0.3990 0.7406; neighbours 2 P at 1.57 Å
O ×2 at 0.2008 0.5312 0.5801; neighbours 1 P at 1.51 Å, 2 Cr at 2.03–2.36 Å
O ×2 at 0.8549 0.1894 0.0537; neighbours 1 P at 1.48 Å, 1 Cr at 1.95 Å
O ×2 at 0.6496 0.3412 0.1764; neighbours 2 P at 1.58–1.61 Å
O ×2 at 0.7376 0.9552 0.7031; neighbours 2 P at 1.57–1.61 Å
O ×2 at 0.3663 0.1374 0.0502; neighbours 1 P at 1.49 Å, 1 Cr at 1.97 Å
O ×2 at 0.3847 0.6443 0.8283; neighbours 2 P at 1.56–1.62 Å
O ×2 at 0.6381 0.8703 0.9437; neighbours 1 P at 1.48 Å, 1 Cr at 2.07 Å
O ×2 at 0.1682 0.2114 0.4512; neighbours 1 P at 1.47 Å, 1 Cr at 1.96 Å
O ×2 at 0.0654 0.8242 0.1830; neighbours 1 P at 1.47 Å, 1 Cr at 2.16 Å
Volume 265.3 Å³ per formula unit, formation energy −2.386 eV/atom

---

### CrP3O9
Space group P-1 (No. 2), 52 atoms in the conventional cell
Cell: a = 9.216 Å, b = 9.346 Å, c = 9.434 Å, α = 105.17 °, β = 109.65 °, γ = 109.17 °
Cr ×2 at 0.7047 0.9176 0.8041; neighbours 6 O at 1.91–2.09 Å
Cr ×2 at 0.7787 0.2452 0.7321; neighbours 6 O at 1.92–2.06 Å
P ×2 at 0.3600 0.5858 0.7143; neighbours 4 O at 1.44–1.63 Å
P ×2 at 0.4525 0.3041 0.5941; neighbours 4 O at 1.48–1.61 Å
P ×2 at 0.3894 0.0092 0.6521; neighbours 4 O at 1.47–1.57 Å
P ×2 at 0.8338 0.4953 0.0914; neighbours 4 O at 1.48–1.61 Å
P ×2 at 0.8196 0.0727 0.1871; neighbours 4 O at 1.44–1.64 Å
P ×2 at 0.0987 0.1866 0.9372; neighbours 4 O at 1.49–1.56 Å
O ×2 at 0.2005 0.3753 0.9819; neighbours 2 P at 1.56–1.61 Å
O ×2 at 0.8633 0.8382 0.9073; neighbours 1 P at 1.49 Å, 1 Cr at 1.94 Å
O ×2 at 0.7440 0.1190 0.5149; neighbours 1 P at 1.47 Å, 1 Cr at 1.93 Å
O ×2 at 0.4245 0.9635 0.3038; neighbours 1 P at 1.54 Å, 2 Cr at 2.06–2.08 Å
O ×2 at 0.9693 0.2106 0.3319; neighbours 1 P at 1.44 Å
O ×2 at 0.4822 0.2458 0.1914; neighbours 1 P at 1.51 Å, 1 Cr at 1.91 Å
O ×2 at 0.0099 0.5864 0.2359; neighbours 1 P at 1.49 Å, 1 Cr at 1.93 Å
O ×2 at 0.1976 0.6475 0.0498; neighbours 1 P at 1.48 Å, 1 Cr at 1.94 Å
O ×2 at 0.8280 0.8965 0.1665; neighbours 2 P at 1.55–1.64 Å
O ×2 at 0.3860 0.1808 0.6742; neighbours 2 P at 1.57–1.61 Å
O ×2 at 0.2412 0.9300 0.9828; neighbours 1 P at 1.50 Å, 1 Cr at 1.92 Å
O ×2 at 0.5566 0.5418 0.3076; neighbours 2 P at 1.54–1.62 Å
O ×2 at 0.3362 0.2279 0.4130; neighbours 1 P at 1.48 Å, 1 Cr at 1.97 Å
O ×2 at 0.6380 0.3437 0.6442; neighbours 1 P at 1.49 Å, 1 Cr at 1.92 Å
O ×2 at 0.2122 0.5495 0.5678; neighbours 1 P at 1.44 Å
O ×2 at 0.0940 0.8767 0.1745; neighbours 1 P at 1.53 Å, 2 Cr at 2.04–2.09 Å
O ×2 at 0.3564 0.9782 0.7934; neighbours 2 P at 1.54–1.62 Å
O ×2 at 0.3152 0.5574 0.8610; neighbours 2 P at 1.55–1.63 Å
Volume 164.1 Å³ per formula unit, formation energy −2.363 eV/atom

---

### Cr2P3O12
Space group P2_1/c (No. 14), 68 atoms in the conventional cell
Cell: a = 8.103 Å, b = 8.403 Å, c = 13.933 Å, β = 125.47 °
Cr ×4 at 0.1246 0.0323 0.8781; neighbours 6 O at 1.84–1.92 Å
Cr ×4 at 0.3711 0.4604 0.1234; neighbours 6 O at 1.74–1.92 Å
P ×4 at 0.9530 0.2546 0.4886; neighbours 4 O at 1.50–1.60 Å
P ×4 at 0.2530 0.3774 0.8555; neighbours 4 O at 1.50–1.56 Å
P ×4 at 0.5348 0.1157 0.1422; neighbours 4 O at 1.52 Å
O ×4 at 0.0377 0.6857 0.6116; neighbours 1 P at 1.53 Å, 1 Cr at 1.91 Å
O ×4 at 0.8602 0.8659 0.4383; neighbours 1 P at 1.60 Å, 1 Cr at 1.74 Å
O ×4 at 0.3102 0.8840 0.8866; neighbours 1 P at 1.52 Å, 1 Cr at 1.90 Å
O ×4 at 0.5967 0.5690 0.1744; neighbours 1 P at 1.56 Å, 1 Cr at 1.78 Å
O ×4 at 0.9949 0.3755 0.5794; neighbours 1 P at 1.50 Å, 1 Cr at 1.92 Å
O ×4 at 0.7645 0.1600 0.4434; neighbours 1 P at 1.50 Å, 1 Cr at 1.92 Å
O ×4 at 0.2131 0.2026 0.8260; neighbours 1 P at 1.51 Å, 1 Cr at 1.92 Å
O ×4 at 0.5246 0.2761 0.1906; neighbours 1 P at 1.53 Å, 1 Cr at 1.86 Å
O ×4 at 0.3525 0.4110 0.9838; neighbours 1 P at 1.50 Å, 1 Cr at 1.91 Å
O ×4 at 0.3224 0.0712 0.0377; neighbours 1 P at 1.52 Å, 1 Cr at 1.87 Å
O ×4 at 0.0644 0.4837 0.7785; neighbours 1 P at 1.54 Å, 1 Cr at 1.84 Å
O ×4 at 0.6005 0.9919 0.2391; neighbours 1 P at 1.53 Å, 1 Cr at 1.81 Å
Volume 193.2 Å³ per formula unit, formation energy −2.116 eV/atom

---

### CrPO5
Space group P4/n (No. 85), 14 atoms in the conventional cell, origin choice 2
Cell: a = 5.844 Å, c = 4.635 Å
Cr ×2 at 0.2500 0.2500 0.2149; neighbours 5 O at 1.54–1.86 Å
P ×2 at 0.7500 0.2500 0.5000; neighbours 4 O at 1.53 Å
O ×2 at 0.2500 0.2500 0.8820; neighbours 1 Cr at 1.54 Å
O ×8 at 0.6764 0.4492 0.6928; neighbours 1 P at 1.53 Å, 1 Cr at 1.86 Å
Volume 79.2 Å³ per formula unit, formation energy −2.102 eV/atom

---

### Cr4P7O24
Space group P1 (No. 1), 70 atoms in the conventional cell
Cell: a = 9.918 Å, b = 10.062 Å, c = 10.497 Å, α = 108.58 °, β = 111.47 °, γ = 104.93 °
Cr: neighbours 6 O at 1.77–2.09 Å
P: neighbours 4 O at 1.47–1.66 Å
O: neighbours 1 to 2 P at 1.47–1.66 Å, 0 to 2 Cr at 1.77–2.09 Å
Volume 418.3 Å³ per formula unit, formation energy −2.400 eV/atom